Crystal structures (calculated, ±0.05 eV per atom)

Mg6ZnFeO8
Space group P4/mmm (No. 123), 16 atoms in the conventional cell
Cell: a = 4.209 Å, c = 8.439 Å
Mg ×1 at 0.5000 0.5000 0.5000; neighbours 6 O at 2.09 Å
Mg ×1 at 0.0000 0.0000 0.5000; neighbours 6 O at 2.07–2.10 Å
Mg ×4 at 0.0000 0.5000 0.7488; neighbours 6 O at 2.10–2.12 Å
Zn ×1 at 0.5000 0.5000 0.0000; neighbours 6 O at 2.10–2.13 Å
Fe ×1 at 0.0000 0.0000 0.0000; neighbours 6 O at 2.10–2.15 Å
O ×2 at 0.5000 0.5000 0.7480; neighbours 5 Mg at 2.09 Å, 1 Zn at 2.13 Å
O ×2 at 0.0000 0.0000 0.7451; neighbours 5 Mg at 2.07–2.10 Å, 1 Fe at 2.15 Å
O ×2 at 0.0000 0.5000 0.0000; neighbours 2 Zn at 2.10 Å, 2 Fe at 2.10 Å, 2 Mg at 2.12 Å
O ×2 at 0.0000 0.5000 0.5000; neighbours 6 Mg at 2.10 Å
Volume 149.5 Å³ per formula unit, formation energy -43.66 eV per formula unit

Li5Mn3O8
Space group P-1 (No. 2), 16 atoms in the conventional cell
Cell: a = 4.957 Å, b = 5.642 Å, c = 5.763 Å, α = 60.80 °, β = 74.18 °, γ = 73.53 °
Li ×2 at 0.5075 0.7541 0.2461; neighbours 6 O at 1.98–2.25 Å
Li ×2 at 0.4891 0.7664 0.7335; neighbours 6 O at 2.02–2.21 Å
Li ×1 at 0.0000 0.0000 0.5000; neighbours 6 O at 2.02–2.07 Å
Mn ×1 at 0.0000 0.0000 0.0000; neighbours 6 O at 1.91–1.92 Å
Mn ×1 at 0.0000 0.5000 0.5000; neighbours 6 O at 1.92–2.15 Å
Mn ×1 at 0.0000 0.5000 0.0000; neighbours 6 O at 1.91 Å
O ×2 at 0.7754 0.8623 0.8881; neighbours 2 Mn at 1.91 Å, 4 Li at 2.03–2.17 Å
O ×2 at 0.7781 0.8669 0.3545; neighbours 2 Mn at 1.92 Å, 4 Li at 1.98–2.17 Å
O ×2 at 0.7795 0.3908 0.3530; neighbours 2 Mn at 1.91 Å, 4 Li at 2.01–2.25 Å
O ×2 at 0.7652 0.3570 0.9019; neighbours 3 Mn at 1.91–2.15 Å, 3 Li at 2.03–2.21 Å
Volume 133.2 Å³ per formula unit, formation energy -34.84 eV per formula unit

LiVSiO4
Space group P-1 (No. 2), 28 atoms in the conventional cell
Cell: a = 5.766 Å, b = 6.381 Å, c = 9.281 Å, α = 76.94 °, β = 88.18 °, γ = 80.76 °
Li ×2 at 0.5883 0.8794 0.7494; neighbours 4 O at 1.90–2.18 Å
Li ×2 at 0.4346 0.6553 0.3303; neighbours 3 O at 1.83–1.95 Å
V ×2 at 0.9872 0.9297 0.2926; neighbours 5 O at 1.92–2.06 Å
V ×2 at 0.8111 0.6355 0.0743; neighbours 5 O at 1.87–2.04 Å
Si ×2 at 0.1523 0.7107 0.6189; neighbours 4 O at 1.62–1.64 Å
Si ×2 at 0.2845 0.8325 0.0068; neighbours 4 O at 1.61–1.65 Å
O ×2 at 0.5429 0.7358 0.9554; neighbours 1 Si at 1.62 Å, 1 V at 1.87 Å, 1 Li at 1.95 Å
O ×2 at 0.3033 0.8927 0.6473; neighbours 1 Si at 1.63 Å, 1 Li at 1.90 Å, 1 V at 2.00 Å
O ×2 at 0.8985 0.8163 0.6778; neighbours 1 Si at 1.64 Å, 1 Li at 1.90 Å, 1 V at 1.92 Å
O ×2 at 0.8134 0.9392 0.1099; neighbours 1 Si at 1.64 Å, 2 V at 1.98–2.04 Å
O ×2 at 0.1161 0.6533 0.9905; neighbours 1 Si at 1.65 Å, 2 V at 1.91–2.04 Å
O ×2 at 0.1552 0.7010 0.4458; neighbours 1 Si at 1.62 Å, 1 Li at 1.93 Å, 1 V at 1.95 Å
O ×2 at 0.2871 0.8581 0.1751; neighbours 1 Si at 1.61 Å, 2 Li at 1.83–2.18 Å, 1 V at 2.06 Å
O ×2 at 0.7520 0.5341 0.2819; neighbours 1 Si at 1.64 Å, 1 V at 1.93 Å, 1 Li at 1.95 Å
Volume 82.1 Å³ per formula unit, formation energy -18.94 eV per formula unit

CuTl3
Space group Pm-3m (No. 221), 4 atoms in the conventional cell
Cell: a = 4.522 Å
Tl ×3 at 0.0000 0.5000 0.5000; neighbours 8 Tl at 3.20 Å, 4 Cu at 3.20 Å
Cu ×1 at 0.0000 0.0000 0.0000; neighbours 12 Tl at 3.20 Å
Volume 92.4 Å³ per formula unit, formation energy 0.97 eV per formula unit

Crystal structures (±0.7 kcal/mol per atom)

K4NO
Space group P4/mmm (No. 123), 6 atoms in the conventional cell
Cell: a = 4.587 Å, c = 6.629 Å
K ×4 at 0.0000 0.5000 0.2620
N ×1 at 0.0000 0.0000 0.0000
O ×1 at 0.5000 0.5000 0.5000
Volume 139.5 Å³ per formula unit, formation energy -36 kcal/mol

---

K2NaInI6
Space group Fm-3m (No. 225), 40 atoms in the conventional cell
Cell: a = 11.809 Å
K ×8 at 0.2500 0.7500 0.7500
Na ×4 at 0.5000 0.0000 0.5000
In ×4 at 0.5000 0.0000 0.0000
I ×24 at 0.7427 0.0000 0.0000
Volume 411.7 Å³ per formula unit, formation energy -259 kcal/mol